## Crystal structures (computed, from a machine-learned potential, ±3 kJ/mol per atom)

ZnMn3O10
Space group R-3 (No. 148), 84 atoms in the conventional cell
Cell: a = 7.565 Å, c = 23.266 Å
Mn ×18 at 0.7617 0.9524 0.6665; neighbours 6 O at 1.88–1.93 Å
Zn ×6 at 0.6667 0.3333 0.3991; neighbours 3 O at 1.89 Å
O ×18 at 0.0446 0.8069 0.3748; neighbours 3 Mn at 1.90–1.93 Å
O ×18 at 0.9297 0.3867 0.3780; neighbours 2 Mn at 1.88 Å, 1 Zn at 1.89 Å
O ×6 at 0.3333 0.6667 0.3737; neighbours 3 Mn at 1.90 Å
O ×18 at 0.4965 0.4188 0.4989; neighbours 1 O at 1.20 Å
Volume 192.2 Å³ per formula unit, formation energy -1832 kJ/mol

Zn2Mn2O5
Space group P2_1 (No. 4), 18 atoms in the conventional cell
Cell: a = 3.507 Å, b = 5.047 Å, c = 10.984 Å, β = 95.87 °
Mn ×2 at 0.1261 0.2135 0.8940; neighbours 5 O at 1.88–2.22 Å
Mn ×2 at 0.0427 0.8691 0.6037; neighbours 5 O at 1.84–2.08 Å
Zn ×2 at 0.3865 0.2529 0.1607; neighbours 4 O at 1.96–2.07 Å
Zn ×2 at 0.4638 0.8648 0.3620; neighbours 4 O at 1.95–2.01 Å
O ×2 at 0.1033 0.9175 0.7801; neighbours 2 Mn at 1.94 Å, 2 Zn at 2.02–2.07 Å
O ×2 at 0.0134 0.2749 0.5686; neighbours 2 Mn at 1.94–2.08 Å, 2 Zn at 1.96 Å
O ×2 at 0.7970 0.9784 0.9852; neighbours 2 Mn at 1.88–1.99 Å, 1 Zn at 2.02 Å
O ×2 at 0.4541 0.2599 0.3852; neighbours 2 Mn at 1.84 Å, 1 Zn at 2.01 Å
O ×2 at 0.4391 0.8690 0.1838; neighbours 2 Zn at 1.95 Å, 2 Mn at 1.98–2.22 Å
Volume 96.7 Å³ per formula unit, formation energy -1614 kJ/mol

ZnMn2O4
Space group Imma (No. 74), 28 atoms in the conventional cell
Cell: a = 5.834 Å, b = 5.912 Å, c = 8.688 Å
Mn ×4 at 0.0000 0.7500 0.3876; neighbours 4 O at 1.99–2.06 Å
Mn ×4 at 0.2500 0.2500 0.2500; neighbours 6 O at 1.89–1.94 Å
Zn ×4 at 0.5000 0.5000 0.5000; neighbours 6 O at 2.04–2.18 Å
O ×8 at 0.2631 0.2500 0.4674; neighbours 2 Mn at 1.89–1.99 Å, 2 Zn at 2.04 Å
O ×8 at 0.5000 0.4670 0.2506; neighbours 3 Mn at 1.94–2.06 Å, 1 Zn at 2.18 Å
Volume 74.9 Å³ per formula unit, formation energy -1300 kJ/mol

ZnMn2O4
Space group P1 (No. 1), 28 atoms in the conventional cell
Cell: a = 5.050 Å, b = 6.098 Å, c = 10.681 Å, α = 89.76 °, β = 76.75 °, γ = 87.15 °
Mn ×1 at 0.5354 0.7158 0.9616; neighbours 5 O at 1.90–2.07 Å
Mn ×1 at 0.9883 0.7973 0.4794; neighbours 6 O at 1.87–2.32 Å
Mn ×1 at 0.4838 0.2104 0.0370; neighbours 6 O at 1.89–2.48 Å
Mn ×1 at 0.0015 0.2995 0.5203; neighbours 6 O at 1.87–2.33 Å
Mn ×1 at 0.0011 0.4577 0.0022; neighbours 6 O at 1.90–2.26 Å
Mn ×1 at 0.4973 0.0473 0.4930; neighbours 6 O at 1.92–2.22 Å
Mn ×1 at 0.0100 0.9548 0.9996; neighbours 6 O at 1.94–2.21 Å
Mn ×1 at 0.4930 0.5472 0.5035; neighbours 6 O at 1.93–2.17 Å
Zn ×1 at 0.9189 0.2782 0.2634; neighbours 4 O at 1.96–2.09 Å
Zn ×1 at 0.0981 0.8186 0.7333; neighbours 4 O at 1.95–2.10 Å
Zn ×1 at 0.6212 0.2155 0.7831; neighbours 4 O at 1.84–2.07 Å
Zn ×1 at 0.3692 0.6913 0.2173; neighbours 4 O at 1.85–2.11 Å
O ×1 at 0.2240 0.7270 0.8894; neighbours 3 Mn at 1.90–2.23 Å, 1 Zn at 1.98 Å
O ×1 at 0.6182 0.7986 0.5798; neighbours 3 Mn at 1.92–1.94 Å
O ×1 at 0.7874 0.1747 0.1120; neighbours 3 Mn at 1.89–2.26 Å, 1 Zn at 2.00 Å
O ×1 at 0.3686 0.3055 0.4177; neighbours 3 Mn at 1.92–1.94 Å
O ×1 at 0.7525 0.6850 0.0861; neighbours 3 Mn at 1.90–2.21 Å, 1 Zn at 2.11 Å
O ×1 at 0.3484 0.7914 0.3826; neighbours 1 Zn at 1.85 Å, 3 Mn at 1.87–2.22 Å
O ×1 at 0.2534 0.2293 0.9177; neighbours 3 Mn at 1.91–2.19 Å, 1 Zn at 2.07 Å
O ×1 at 0.6406 0.2894 0.6143; neighbours 1 Zn at 1.84 Å, 3 Mn at 1.87–2.22 Å
O ×1 at 0.2144 0.4483 0.1365; neighbours 2 Mn at 1.98–2.06 Å, 2 Zn at 2.00–2.09 Å
O ×1 at 0.8645 0.0412 0.3906; neighbours 3 Mn at 1.92–2.33 Å, 1 Zn at 1.96 Å
O ×1 at 0.7768 0.9632 0.8730; neighbours 3 Mn at 1.99–2.48 Å, 2 Zn at 2.03–2.10 Å
O ×1 at 0.1205 0.5956 0.6005; neighbours 3 Mn at 1.94–2.17 Å, 1 Zn at 1.95 Å
O ×1 at 0.7084 0.4304 0.9109; neighbours 3 Mn at 1.93–2.08 Å, 1 Zn at 2.03 Å
O ×1 at 0.1370 0.0541 0.6042; neighbours 3 Mn at 1.92–2.32 Å, 1 Zn at 1.97 Å
O ×1 at 0.3067 0.9313 0.0883; neighbours 3 Mn at 1.95–2.01 Å, 1 Zn at 2.07 Å
O ×1 at 0.8608 0.5003 0.4028; neighbours 3 Mn at 1.93–2.18 Å, 1 Zn at 1.98 Å
Volume 79.9 Å³ per formula unit, formation energy -1271 kJ/mol

---

## Lowest-energy products of mixtures of solids, 0 K

Zn3N2 + ErN: no products of lower energy found

MgF2 + Sc: no products of lower energy found

Tl2S + ThS2: no products of lower energy found

Yb2O3 + Mo: no products of lower energy found

ErI3 + LiI: no products of lower energy found

Pm2S3 + Ni: no products of lower energy found

---

## Polymorphs of Zn5Si2N6 (±7 meV/atom)

a) C2/c, 159.8 Å³ per formula unit, energy above the lowest 0 meV/atom
   Zn: 3 to 4 N at 1.90–2.30 Å
   Si: 4 N at 1.72–1.78 Å, 1 Si at 2.51 Å
   N: 1 to 2 Si at 1.72–1.78 Å, 2 to 4 Zn at 1.90–2.30 Å
b) P-4b2, 171.6 Å³ per formula unit, energy above the lowest 156 meV/atom
   Zn: 2 to 4 N at 1.87–2.19 Å
   Si: 4 N at 1.72–1.75 Å
   N: 1 to 2 Si at 1.72–1.75 Å, 1 to 3 Zn at 1.87–2.19 Å

---

## Crystal structures (±0.05 eV/atom)

### ZnMn3N
Space group Pm-3m (No. 221), 5 atoms in the conventional cell
Cell: a = 3.911 Å
Mn ×3; neighbours 2 N at 1.96 Å, 8 Mn at 2.77 Å, 4 Zn at 2.77 Å
Zn ×1; neighbours 12 Mn at 2.77 Å
N ×1; neighbours 6 Mn at 1.96 Å
Volume 59.8 Å³ per formula unit, formation energy -0.259 eV/atom
Same arrangement of atoms: Ca3BiP, Ba3SnO, ZnNi3N, AlFe3H

### La2Cr2O5
Space group Imma (No. 74), 36 atoms in the conventional cell
Cell: a = 5.402 Å, b = 15.543 Å, c = 5.445 Å
La ×8; neighbours 10 O at 2.42–3.05 Å
Cr ×4; neighbours 6 O at 1.95–1.97 Å
Cr ×4; neighbours 4 O at 1.96–2.07 Å
O ×8; neighbours 2 Cr at 1.95 Å, 4 La at 2.47–3.05 Å
O ×8; neighbours 2 Cr at 1.96 Å, 4 La at 2.42–3.02 Å
O ×4; neighbours 2 Cr at 2.07 Å, 4 La at 2.66 Å
Volume 114.3 Å³ per formula unit, formation energy -2.871 eV/atom

### Ba2MgCu2NdNbO8
Space group P4/mmm (No. 123), 15 atoms in the conventional cell
Cell: a = 4.030 Å, c = 13.221 Å
Ba ×2; neighbours 8 O at 2.72–3.13 Å
Nd ×1; neighbours 8 O at 2.52 Å
Mg ×1; neighbours 4 O at 2.01 Å
Nb ×1; neighbours 6 O at 1.95–2.01 Å
Cu ×2; neighbours 4 O at 2.02 Å
O ×4; neighbours 2 Cu at 2.02 Å, 2 Nd at 2.52 Å, 2 Ba at 2.72 Å
O ×2; neighbours 2 Mg at 2.01 Å, 2 Nb at 2.01 Å
O ×2; neighbours 1 Nb at 1.95 Å, 4 Ba at 3.13 Å
Volume 214.7 Å³ per formula unit, formation energy -2.356 eV/atom
Same arrangement of atoms: Ba2MgCu2LaTaO8

### Cu3Ga
Space group I4/mmm (No. 139), 8 atoms in the conventional cell
Cell: a = 3.667 Å, c = 7.294 Å
Ga ×2; neighbours 12 Cu at 2.59 Å
Cu ×4; neighbours 8 Cu at 2.59 Å, 4 Ga at 2.59 Å
Cu ×2; neighbours 8 Cu at 2.59 Å, 4 Ga at 2.59 Å
Volume 49.0 Å³ per formula unit, formation energy -0.143 eV/atom
Same arrangement of atoms: MoTc3, Tb3Tm, Al3Ge, La3Ho

---

## Lowest-energy products of mixtures of solids, 0 K

Zn3N2 + LaN: no products of lower energy found

FeCl2 + Mg → Fe + MgCl2
Formation energies (kJ/mol): FeCl2 -345.4; Mg 0.0; Fe 0.0; MgCl2 -643.6.
ΔE = 1×(0.0) + 1×(-643.6) − 1×(-345.4) − 1×(0.0) ≈ -298 ± 8 kJ/mol

WTe2 + BaTe: no products of lower energy found

IrS2 + Bi2S3: no products of lower energy found

SrTe + Mn: no products of lower energy found

MgI2 + LaI3: no products of lower energy found

3 XeF4 + 4 Eu → 3 Xe + 4 EuF3
Formation energies (kJ/mol): XeF4 -263; Eu 0; Xe 0; EuF3 -1609.
ΔE = 3×(0) + 4×(-1609) − 3×(-263) − 4×(0) = -5647 ± 40 kJ/mol

Li2Se + Nd: no products of lower energy found

Sm2Se3 + HfSe2: no products of lower energy found

WCl4 + CoCl2: no products of lower energy found

---

## Reaction energies between solids at 0 K

2 Zn3N2 + 3 HfCl4 → 6 ZnCl2 + Hf3N4
Formation energies (kcal/mol): Zn3N2 -5.5; HfCl4 -239.8; ZnCl2 -100.4; Hf3N4 -284.7.
ΔE = 6×(-100.4) + 1×(-284.7) − 2×(-5.5) − 3×(-239.8) ≈ -157 ± 20 kcal/mol

CaCl2 + SrI2 → CaI2 + SrCl2
Formation energies (kcal/mol): CaCl2 -191; SrI2 -136; CaI2 -128; SrCl2 -200.
ΔE = 1×(-128) + 1×(-200) − 1×(-191) − 1×(-136) = -1 ± 1 kcal/mol

3 Li2Te + 2 YCl3 → 6 LiCl + Y2Te3
Formation energies (kcal/mol): Li2Te -83.1; YCl3 -243.3; LiCl -98.0; Y2Te3 -194.0.
ΔE = 6×(-98.0) + 1×(-194.0) − 3×(-83.1) − 2×(-243.3) ≈ -46 ± 12 kcal/mol

2 AgI + CaCl2 → 2 AgCl + CaI2
Formation energies (kcal/mol): AgI -14.9; CaCl2 -191.4; AgCl -30.5; CaI2 -128.4.
ΔE = 2×(-30.5) + 1×(-128.4) − 2×(-14.9) − 1×(-191.4) ≈ 32 ± 1.2 kcal/mol

---

## Bond lengths by coordination number

{"bond": "Zn(II)–N", "neighbours": "2", "average length, median (Å)": "1.84", "average length, middle 80% (Å)": "1.83–1.85", "crystals": "6", "example": "Zn3Y2N4"}
{"bond": "Zn(II)–N", "neighbours": "3", "average length, median (Å)": "2.01", "average length, middle 80% (Å)": "1.98–2.04", "crystals": "12", "example": "Zn3Ga2N4"}
{"bond": "Zn(II)–N", "neighbours": "4", "average length, median (Å)": "2.11", "average length, middle 80% (Å)": "2.05–2.17", "crystals": "17", "example": "Zn3N2"}

---

## Polymorphs of ZnSiN2 (±0.6 kcal/mol)

A) P2_1/c, 42.2 Å³ per formula unit, relative energy 20.4 kcal/mol
   Zn: 4 N at 1.96–2.32 Å
   Si: 4 N at 1.74–1.77 Å, 1 Si at 2.51 Å
   N: 2 Si at 1.76 Å, 2 Zn at 1.96–2.00 Å
   N: 2 Si at 1.74 Å, 2 Zn at 2.05–2.32 Å
B) Pna2_1, 41.0 Å³ per formula unit, relative energy 0.0 kcal/mol
   Zn: 4 N at 2.03–2.06 Å
   Si: 4 N at 1.73–1.75 Å
   N: 2 Si at 1.73 Å, 2 Zn at 2.03 Å
   N: 2 Si at 1.75 Å, 2 Zn at 2.05 Å

---

## Reaction energies between solids at 0 K

Zn3N2 + 2 GdBr3 ⟶ 3 ZnBr2 + 2 GdN
Formation energies (kJ/mol): Zn3N2 -23.1; GdBr3 -810.7; ZnBr2 -320.4; GdN -337.3.
ΔE = 3×(-320.4) + 2×(-337.3) − 1×(-23.1) − 2×(-810.7) ≈ 9 ± 40 kJ/mol

K2O + CaSe ⟶ K2Se + CaO
Formation energies (kJ/mol): K2O -350; CaSe -447; K2Se -371; CaO -635.
ΔE = 1×(-371) + 1×(-635) − 1×(-350) − 1×(-447) = -209 ± 14 kJ/mol

4 RbCl + ZrS2 ⟶ 2 Rb2S + ZrCl4
Formation energies (kJ/mol): RbCl -436; ZrS2 -504; Rb2S -351; ZrCl4 -988.
ΔE = 2×(-351) + 1×(-988) − 4×(-436) − 1×(-504) = 558 ± 20 kJ/mol

Cs2Te + 2 AgF ⟶ 2 CsF + Ag2Te
Formation energies (kJ/mol): Cs2Te -354.6; AgF -204.1; CsF -555.3; Ag2Te -32.9.
ΔE = 2×(-555.3) + 1×(-32.9) − 1×(-354.6) − 2×(-204.1) ≈ -381 ± 20 kJ/mol

RbI + AgBr ⟶ RbBr + AgI
Formation energies (kJ/mol): RbI -333.47; AgBr -93.93; RbBr -388.57; AgI -62.28.
ΔE = 1×(-388.57) + 1×(-62.28) − 1×(-333.47) − 1×(-93.93) ≈ -23 ± 3 kJ/mol

3 BaSe + 2 GaF3 ⟶ 3 BaF2 + Ga2Se3
Formation energies (kJ/mol): BaSe -462.1; GaF3 -1135.1; BaF2 -1213.9; Ga2Se3 -358.1.
ΔE = 3×(-1213.9) + 1×(-358.1) − 3×(-462.1) − 2×(-1135.1) ≈ -343 ± 40 kJ/mol

---

## Lowest-energy products of mixtures of solids, 0 K

Zn3N2 + EuN: no products of lower energy found
TcBr4 + AuBr3: no products of lower energy found
BeS + HfS2: no products of lower energy found
Sb2O3 + 2 Cr ⟶ 2 Sb + Cr2O3   -4.34 ± 0.14 eV